# TmEGa, E = Ni, Pd and Pt, space group Pnma (No. 62) (computed, from a machine-learned potential, ±5 kJ/mol per atom)

compound	a (Å)	b (Å)	c (Å)	volume per formula unit (Å³)	energy of formation (kJ/mol)
TmNiGa	6.700	4.218	7.283	51.5	-205
TmPdGa	6.761	4.386	7.540	55.9	-283
TmPtGa	6.753	4.356	7.564	55.6	-339